Relaxed crystal structures (calculated, machine-learned potential, ±5 kJ/mol per atom)

K2Ag
Space group C2/m (No. 12), 6 atoms in the conventional cell
Cell: a = 5.864 Å, b = 5.864 Å, c = 8.265 Å, β = 110.23 °
K ×4 at 0.1249 0.5000 0.2532
Ag ×2 at 0.0000 0.0000 0.0000
Volume 133.3 Å³ per formula unit, formation energy 38 kJ/mol

---

K3Ag
Space group Pm-3m (No. 221), 4 atoms in the conventional cell
Cell: a = 5.679 Å
K ×3 at 0.5000 0.0000 0.0000
Ag ×1 at 0.5000 0.5000 0.5000
Volume 183.1 Å³ per formula unit, formation energy 67 kJ/mol

---

KLa2Ag3Te8
Space group P4mm (No. 99), 14 atoms in the conventional cell
Cell: a = 4.388 Å, c = 21.078 Å
K ×1 at 0.0000 0.0000 0.7357
La ×1 at 0.0000 0.0000 0.2005
La ×1 at 0.5000 0.5000 0.9978
Ag ×2 at 0.0000 0.5000 0.5828
Ag ×1 at 0.5000 0.5000 0.4911
Te ×1 at 0.5000 0.5000 0.6682
Te ×2 at 0.5000 0.0000 0.3228
Te ×2 at 0.5000 0.0000 0.8758
Te ×1 at 0.0000 0.0000 0.0417
Te ×1 at 0.5000 0.5000 0.1550
Te ×1 at 0.0000 0.0000 0.4873
Volume 405.9 Å³ per formula unit, formation energy −1182 kJ/mol